Reactions of solids, 0 K (calculated, machine-learned potential)

2 Cd3N2 + 3 HfS2 = 6 CdS + Hf3N4   -1030 ± 60 kJ/mol
2 LaN + Gd2S3 = La2S3 + 2 GdN   -176 ± 30 kJ/mol

Crystal structures of CdSiN2 (±3 kJ/mol)

1) I-42d, 46.5 Å³ per formula unit, energy above the lowest 3.6 kJ/mol
   Cd: 4 N at 2.26 Å
   Si: 4 N at 1.74 Å
   N: 2 Si at 1.74 Å, 2 Cd at 2.26 Å
2) Pna2_1, 46.8 Å³ per formula unit, energy above the lowest 0.0 kJ/mol
   Cd: 4 N at 2.24–2.26 Å
   Si: 4 N at 1.73–1.75 Å
   N: 2 Si at 1.75 Å, 2 Cd at 2.26 Å
   N: 2 Si at 1.73 Å, 2 Cd at 2.24–2.26 Å
3) Pbca, 47.0 Å³ per formula unit, energy above the lowest 24.2 kJ/mol
   Cd: 4 N at 2.21–2.37 Å, 1 Cd at 2.89 Å
   Cd: 4 N at 2.22–2.51 Å, 1 Cd at 2.89 Å
   Si: 4 N at 1.74–1.75 Å
   Si: 4 N at 1.73–1.75 Å
   N: 2 Si at 1.74 Å, 2 Cd at 2.21–2.51 Å
   N: 2 Si at 1.73–1.75 Å, 2 Cd at 2.23–2.37 Å
   N: 2 Si at 1.74 Å, 2 Cd at 2.21–2.35 Å
   N: 2 Si at 1.74 Å, 2 Cd at 2.22–2.30 Å

Crystal structures of LiCdN (±7 meV/atom)

a) F-43m, 37.2 Å³ per formula unit, relative energy 0 meV/atom; a = 5.299 Å
   Li (0.750, 0.250, 0.250): 4 N at 2.29 Å
   Cd (0.750, 0.250, 0.750): 4 N at 2.29 Å
   N (0.000, 0.000, 0.000): 4 Li at 2.29 Å, 4 Cd at 2.29 Å
b) P-1, 44.7 Å³ per formula unit, relative energy 102 meV/atom; a = 5.275 Å, b = 5.593 Å, c = 6.405 Å, α = 96.8 °, β = 105.0 °, γ = 97.1 °
   Li (0.250, 0.264, 0.288): 2 N at 1.92 Å
   Li (0.256, 0.937, 0.015): 4 N at 2.08–2.25 Å
   Cd (0.766, 0.618, 0.162): 3 N at 2.10–2.43 Å
   Cd (0.240, 0.857, 0.565): 3 N at 2.14–2.46 Å
   N (0.540, 0.278, 0.157): 3 Li at 1.92–2.21 Å, 3 Cd at 2.10–2.43 Å
   N (0.951, 0.060, 0.750): 3 Li at 1.94–2.25 Å, 3 Cd at 2.11–2.46 Å

Crystal structures of CdN2O6

a) Pbcn, 159.5 Å³ per formula unit, energy above the lowest 263 meV/atom; a = 7.292 Å, b = 7.037 Å, c = 12.431 Å
   Cd: 4 O at 2.35 Å
   N: 2 O at 1.24 Å
   O: 0 to 1 N at 1.24 Å, 0 to 1 Cd at 2.35 Å, 0 to 1 O at 1.20 Å
b) Pca2_1, 106.3 Å³ per formula unit, energy above the lowest 0 meV/atom; a = 7.450 Å, b = 15.330 Å, c = 7.450 Å
   Cd: 6 O at 2.29–2.42 Å
   N: 3 O at 1.24–1.26 Å
   O: 1 N at 1.24–1.26 Å, 1 Cd at 2.29–2.42 Å

Reactions of solids, 0 K

Cd3N2 + 2 ScBr3 -> 3 CdBr2 + 2 ScN
Formation energies (kcal/mol): Cd3N2 54.6; ScBr3 -169.9; CdBr2 -73.0; ScN -98.5.
ΔE = 3×(-73.0) + 2×(-98.5) − 1×(54.6) − 2×(-169.9) ≈ -131 ± 10 kcal/mol

Be3N2 + Y2S3 -> 3 BeS + 2 YN
Formation energies (kcal/mol): Be3N2 -143.6; Y2S3 -280.9; BeS -61.6; YN -88.9.
ΔE = 3×(-61.6) + 2×(-88.9) − 1×(-143.6) − 1×(-280.9) ≈ 62 ± 8 kcal/mol

Relaxed crystal structures (±0.05 eV/atom)

### Na4Cd7N30O36
Space group R3m (No. 160), 231 atoms in the conventional cell
Cell: a = 19.747 Å, c = 11.011 Å
Na ×9; neighbours 6 O at 2.36–2.41 Å
Na ×3; neighbours 6 O at 2.30–2.39 Å
Cd ×9; neighbours 4 O at 2.27–2.40 Å, 2 N at 2.28 Å
Cd ×3; neighbours 3 O at 2.26 Å, 3 N at 2.37 Å
Cd ×9; neighbours 3 O at 2.25–2.30 Å, 3 N at 2.28–2.38 Å
N ×9; neighbours 2 N at 1.13–1.25 Å
N ×9; neighbours 2 N at 1.13–1.25 Å
N ×18; neighbours 3 O at 1.20–1.28 Å
N ×9; neighbours 3 O at 1.20–1.28 Å
N ×9; neighbours 3 O at 1.20–1.28 Å
N ×9; neighbours 1 N at 1.13 Å
N ×9; neighbours 1 N at 1.13 Å
N ×9; neighbours 1 N at 1.25 Å, 3 Cd at 2.37–2.38 Å
N ×9; neighbours 1 N at 1.25 Å, 3 Cd at 2.28 Å
O ×18; neighbours 1 N at 1.27 Å, 1 Na at 2.37 Å, 1 Cd at 2.40 Å
O ×9; neighbours 1 N at 1.28 Å, 1 Cd at 2.27 Å, 1 Na at 2.36 Å
O ×9; neighbours 1 N at 1.27 Å, 1 Cd at 2.26 Å, 1 Na at 2.39 Å
O ×18; neighbours 1 N at 1.20 Å
O ×9; neighbours 1 N at 1.20 Å
O ×9; neighbours 1 N at 1.20 Å
O ×18; neighbours 1 N at 1.28 Å, 1 Cd at 2.25 Å, 1 Na at 2.41 Å
O ×9; neighbours 1 N at 1.28 Å, 1 Na at 2.30 Å, 1 Cd at 2.40 Å
O ×9; neighbours 1 N at 1.28 Å, 1 Cd at 2.30 Å, 1 Na at 2.37 Å
Volume 1239.4 Å³ per formula unit, formation energy -0.283 eV/atom

---

### NaCdP2NO10
Space group P1 (No. 1), 30 atoms in the conventional cell
Cell: a = 5.759 Å, b = 8.675 Å, c = 9.267 Å, α = 62.43 °, β = 88.51 °, γ = 87.67 °
Na ×1; neighbours 8 O at 2.25–3.00 Å
Na ×1; neighbours 7 O at 2.33–2.97 Å
Cd ×1; neighbours 5 O at 2.13–2.32 Å
Cd ×1; neighbours 5 O at 2.15–2.53 Å
P ×1; neighbours 4 O at 1.51–1.63 Å
P ×1; neighbours 4 O at 1.51–1.62 Å
P ×1; neighbours 4 O at 1.49–1.61 Å
P ×1; neighbours 4 O at 1.49–1.61 Å
N ×1; neighbours 1 O at 1.08 Å
N ×1; neighbours 1 O at 1.09 Å
O ×1; neighbours 2 P at 1.61 Å, 1 Na at 2.97 Å
O ×1; neighbours 2 P at 1.61–1.63 Å, 1 Na at 2.76 Å
O ×1; neighbours 1 P at 1.52 Å, 1 Cd at 2.15 Å
O ×1; neighbours 1 P at 1.51 Å, 1 Cd at 2.13 Å
O ×1; neighbours 1 P at 1.51 Å, 1 Cd at 2.17 Å
O ×1; neighbours 1 P at 1.51 Å, 1 Cd at 2.17 Å
O ×1; neighbours 1 P at 1.52 Å, 1 Cd at 2.20 Å, 1 Na at 2.43 Å
O ×1; neighbours 1 P at 1.51 Å, 1 Cd at 2.17 Å, 1 Na at 2.46 Å
O ×1; neighbours 1 P at 1.51 Å, 1 Na at 2.33 Å, 1 Cd at 2.35 Å
O ×1; neighbours 1 P at 1.50 Å, 1 Cd at 2.28 Å, 1 Na at 2.32 Å
O ×1; neighbours 1 P at 1.56 Å, 1 Cd at 2.32 Å
O ×1; neighbours 1 P at 1.57 Å, 1 Cd at 2.53 Å
O ×1; neighbours 1 P at 1.49 Å, 2 Na at 2.33 Å
O ×1; neighbours 1 P at 1.49 Å, 2 Na at 2.25–2.39 Å
O ×1; neighbours 1 N at 1.09 Å
O ×1; neighbours 1 N at 1.08 Å
O ×1; neighbours 2 O at 1.26–1.28 Å, 1 Na at 3.00 Å
O ×1; neighbours 1 O at 1.28 Å, 2 Na at 2.66–2.74 Å
O ×1; neighbours 1 Na at 2.69 Å
O ×1; neighbours 1 O at 1.26 Å, 1 Na at 2.83 Å
Volume 205.0 Å³ per formula unit, formation energy -1.464 eV/atom

---

### CdNi3N
Space group Pm-3m (No. 221), 5 atoms in the conventional cell
Cell: a = 3.833 Å
Cd ×1; neighbours 12 Ni at 2.71 Å
Ni ×3; neighbours 2 N at 1.92 Å, 8 Ni at 2.71 Å, 4 Cd at 2.71 Å
N ×1; neighbours 6 Ni at 1.92 Å
Volume 56.3 Å³ per formula unit, formation energy -0.137 eV/atom
Same arrangement of atoms: Ce3AlO, Yb3GaC, Lu3SnC, Mn3AlC

Crystal structures of Na3Cd (±3 kJ/mol)

A) Fm-3m, 116.5 Å³ per formula unit, energy above the lowest 0.7 kJ/mol
   Na: 10 Na at 3.36–3.88 Å, 4 Cd at 3.36 Å
   Na: 8 Na at 3.36 Å
   Cd: 8 Na at 3.36 Å
B) P6_3/mmc, 119.1 Å³ per formula unit, energy above the lowest 0.0 kJ/mol
   Na: 8 Na at 3.36–3.63 Å, 4 Cd at 3.42–3.50 Å
   Cd: 12 Na at 3.42–3.50 Å
C) I4/mmm, 117.6 Å³ per formula unit, energy above the lowest 0.8 kJ/mol
   Na: 4 Cd at 3.39 Å, 8 Na at 3.39–3.66 Å
   Na: 8 Na at 3.39 Å, 4 Cd at 3.66 Å
   Cd: 12 Na at 3.39–3.66 Å

Crystal structures of Na2CdO2 (±7 meV/atom)

A) P1, 75.5 Å³ per formula unit, relative energy 0 meV/atom
   Na: 4 O at 2.24–2.60 Å
   Cd: 4 O at 2.11–2.35 Å
   O: 1 to 3 Cd at 2.11–2.35 Å, 3 to 5 Na at 2.24–2.60 Å
B) C2, 75.9 Å³ per formula unit, relative energy 19 meV/atom
   Na: 4 O at 2.21–2.53 Å
   Cd: 4 O at 2.12–2.38 Å
   O: 0 to 4 Cd at 2.12–2.38 Å, 2 to 6 Na at 2.21–2.53 Å
C) P1, 70.3 Å³ per formula unit, relative energy 39 meV/atom
   Na: 4 to 5 O at 2.23–2.80 Å
   Cd: 4 to 5 O at 2.11–2.60 Å
   O: 2 to 6 Na at 2.23–2.80 Å, 1 to 4 Cd at 2.11–2.60 Å

Crystal structures of NaMg6Cd (±1.2 kcal/mol)

1) Amm2, 184.5 Å³ per formula unit, energy above the lowest 0.2 kcal/mol; a = 5.143 Å, b = 6.442 Å, c = 11.136 Å
   Na (0.000, 0.500, 0.331): 10 Mg at 3.18–3.25 Å, 2 Cd at 3.18 Å
   Mg (0.000, 0.253, 0.084): 2 Cd at 3.15 Å, 8 Mg at 3.17–3.26 Å, 2 Na at 3.18–3.25 Å
   Mg (0.000, 0.500, 0.835): 10 Mg at 3.16–3.24 Å, 2 Na at 3.22 Å
   Mg (0.500, 0.254, 0.917): 8 Mg at 3.16–3.27 Å, 2 Cd at 3.16–3.27 Å, 2 Na at 3.20 Å
   Mg (0.500, 0.500, 0.668): 10 Mg at 3.18–3.23 Å, 2 Cd at 3.22 Å
   Cd (0.500, 0.500, 0.163): 10 Mg at 3.15–3.27 Å, 2 Na at 3.18 Å
2) Amm2, 184.3 Å³ per formula unit, energy above the lowest 0.0 kcal/mol; a = 5.138 Å, b = 6.438 Å, c = 11.143 Å
   Na (0.000, 0.500, 0.666): 10 Mg at 3.18–3.23 Å, 2 Cd at 3.22 Å
   Mg (0.000, 0.747, 0.916): 8 Mg at 3.15–3.26 Å, 2 Cd at 3.20–3.24 Å, 2 Na at 3.21–3.23 Å
   Mg (0.500, 0.744, 0.084): 2 Cd at 3.14 Å, 8 Mg at 3.15–3.29 Å, 2 Na at 3.18 Å
   Mg (0.500, 0.500, 0.836): 10 Mg at 3.15–3.25 Å, 2 Na at 3.19 Å
   Mg (0.500, 0.500, 0.333): 10 Mg at 3.18–3.25 Å, 2 Cd at 3.18 Å
   Cd (0.000, 0.500, 0.165): 10 Mg at 3.14–3.24 Å, 2 Na at 3.22 Å

Crystal structures of Mg6CdNbO8 (±2 kcal/mol)

1) P4/mmm, 166.0 Å³ per formula unit, relative energy 9.9 kcal/mol; a = 4.350 Å, c = 8.774 Å
   Mg: 6 O at 2.17–2.20 Å
   Nb: 6 O at 2.17 Å
   Cd: 6 O at 2.17–2.21 Å
   O: 4 to 6 Mg at 2.17–2.20 Å, 0 to 2 Nb at 2.17 Å, 0 to 2 Cd at 2.17–2.21 Å
2) P4/mmm, 165.1 Å³ per formula unit, relative energy 0.0 kcal/mol; a = 4.371 Å, c = 8.641 Å
   Mg: 6 O at 2.02–2.25 Å
   Nb: 6 O at 2.19–2.27 Å
   Cd: 6 O at 2.19–2.30 Å
   O: 2 to 6 Mg at 2.02–2.25 Å, 0 to 2 Nb at 2.19–2.27 Å, 0 to 2 Cd at 2.19–2.30 Å